## Crystal structures of Nb2Cr4Si5 (computed, ±1.7 kcal/mol)

1) Ibam, 143.1 Å³ per formula unit, energy above the lowest 0.0 kcal/mol; a = 7.489 Å, b = 15.762 Å, c = 4.849 Å
   Nb (0.119, 0.641, 0.000): 7 Si at 2.56–2.75 Å, 8 Cr at 2.92–3.35 Å, 2 Nb at 3.01 Å
   Cr (0.500, 0.692, 0.250): 6 Si at 2.42–2.53 Å, 4 Cr at 2.42–3.01 Å, 4 Nb at 3.03–3.20 Å
   Cr (0.245, 0.939, 0.000): 7 Si at 2.34–2.73 Å, 4 Nb at 2.92–3.35 Å, 4 Cr at 3.01–3.10 Å
   Si (0.500, 0.000, 0.250): 2 Si at 2.42 Å, 4 Cr at 2.46 Å, 4 Nb at 2.69 Å
   Si (0.422, 0.565, 0.000): 6 Cr at 2.34–2.73 Å, 1 Si at 2.35 Å, 1 Nb at 2.56 Å
   Si (0.293, 0.788, 0.000): 5 Cr at 2.40–2.53 Å, 4 Nb at 2.66–2.75 Å

2) Ibam, 154.1 Å³ per formula unit, energy above the lowest 71.9 kcal/mol; a = 7.446 Å, b = 16.288 Å, c = 5.082 Å
   Nb (0.500, 0.810, 0.250): 2 Nb at 2.54 Å, 6 Si at 2.56–2.62 Å, 6 Cr at 3.08–3.20 Å
   Cr (0.749, 0.939, 0.500): 7 Si at 2.30–2.80 Å, 6 Cr at 3.02–3.45 Å, 2 Nb at 3.08 Å
   Cr (0.120, 0.858, 0.500): 7 Si at 2.54–2.86 Å, 6 Cr at 3.02–3.45 Å, 4 Nb at 3.14–3.20 Å
   Si (0.909, 0.560, 0.500): 5 Cr at 2.30–2.80 Å, 1 Si at 2.38 Å, 2 Nb at 2.56 Å
   Si (0.807, 0.796, 0.500): 5 Cr at 2.37–2.86 Å, 4 Nb at 2.58–2.62 Å
   Si (0.000, 0.000, 0.250): 8 Cr at 2.47–2.79 Å, 2 Si at 2.54 Å